# Relaxed crystal structure (computed, from a machine-learned potential, ±3 kJ/mol per atom)

PtVO3
Space group Pm-3m (No. 221), 5 atoms in the conventional cell
Cell: a = 3.747 Å
V ×1; neighbours 6 O at 1.87 Å
Pt ×1
O ×3; neighbours 2 V at 1.87 Å
Volume 52.6 Å³ per formula unit, formation energy -446 kJ/mol